# Crystal structures (calculated, machine-learned potential, ±6 kJ/mol per atom)

NiSnH12O6F6
Space group R-3 (No. 148), 78 atoms in the conventional cell
Cell: a = 9.660 Å, c = 9.941 Å
Ni ×3 at 0.0000 0.0000 0.5000
Sn ×3 at 0.6667 0.3333 0.3333
H ×18 at 0.1594 0.9703 0.2905
H ×18 at 0.2808 0.0711 0.4041
O ×18 at 0.0101 0.1810 0.3866
F ×18 at 0.7988 0.2803 0.4476
Volume 267.8 Å³ per formula unit, formation energy -3993 kJ/mol

NiSn2H12O6F6
Space group P-1 (No. 2), 27 atoms in the conventional cell
Cell: a = 6.692 Å, b = 6.906 Å, c = 6.958 Å, α = 77.33 °, β = 71.96 °, γ = 78.97 °
Ni ×1 at 0.0000 0.0000 0.0000
Sn ×2 at 0.6642 0.6325 0.6710
H ×2 at 0.9007 0.2549 0.2547
H ×2 at 0.7388 0.7352 0.0839
H ×2 at 0.7599 0.0521 0.7480
H ×2 at 0.7834 0.0679 0.3593
H ×2 at 0.9165 0.6453 0.1937
H ×2 at 0.6508 0.1822 0.9207
O ×2 at 0.8236 0.1606 0.2296
O ×2 at 0.8294 0.7693 0.1544
O ×2 at 0.7881 0.1290 0.8369
F ×2 at 0.7173 0.9261 0.5890
F ×2 at 0.5754 0.6920 0.9656
F ×2 at 0.9649 0.5752 0.7100
Volume 295.7 Å³ per formula unit, formation energy -4023 kJ/mol

Ni3SnH12O6F6
Space group P1 (No. 1), 28 atoms in the conventional cell
Cell: a = 5.795 Å, b = 6.669 Å, c = 7.214 Å, α = 86.32 °, β = 78.10 °, γ = 89.72 °
Ni ×1 at 0.4892 0.4876 0.0047
Ni ×1 at 0.5094 0.9916 0.9915
Ni ×1 at 0.5036 0.9951 0.5069
Sn ×1 at 0.9608 0.0229 0.0257
H ×1 at 0.7428 0.7447 0.6762
H ×1 at 0.2630 0.2315 0.3282
H ×1 at 0.6958 0.3620 0.2768
H ×1 at 0.2971 0.6477 0.7480
H ×1 at 0.5064 0.7115 0.2767
H ×1 at 0.4889 0.2769 0.7304
H ×1 at 0.8250 0.5599 0.1798
H ×1 at 0.1659 0.4387 0.7960
H ×1 at 0.2620 0.8068 0.2770
H ×1 at 0.7497 0.2102 0.7141
H ×1 at 0.8627 0.7636 0.4558
H ×1 at 0.1610 0.2479 0.5504
O ×1 at 0.6736 0.4901 0.2092
O ×1 at 0.3150 0.5070 0.7971
O ×1 at 0.4278 0.8422 0.2742
O ×1 at 0.5835 0.1545 0.7263
O ×1 at 0.7150 0.7631 0.5472
O ×1 at 0.3039 0.2283 0.4523
F ×1 at 0.7841 0.1229 0.3093
F ×1 at 0.2451 0.8710 0.6997
F ×1 at 0.0151 0.7665 0.2101
F ×1 at 0.9716 0.2930 0.7338
F ×1 at 0.2994 0.2143 0.0929
F ×1 at 0.6824 0.7486 0.9097
Volume 272.3 Å³ per formula unit, formation energy -3658 kJ/mol

Np3HF12
Space group P1 (No. 1), 32 atoms in the conventional cell
Cell: a = 8.353 Å, b = 8.353 Å, c = 8.551 Å, α = 62.72 °, β = 62.72 °, γ = 87.89 °
Np ×1 at 0.9248 0.9248 0.7618
Np ×1 at 0.7430 0.3930 0.2137
Np ×1 at 0.5065 0.8905 0.6040
Np ×1 at 0.8905 0.5064 0.6041
Np ×1 at 0.3930 0.7430 0.2137
Np ×1 at 0.3093 0.3093 0.0925
H ×1 at 0.2198 0.2176 0.8694
H ×1 at 0.2957 0.2977 0.7770
F ×1 at 0.9833 0.7453 0.6304
F ×1 at 0.0340 0.3357 0.1245
F ×1 at 0.7154 0.7154 0.5427
F ×1 at 0.2155 0.9425 0.7020
F ×1 at 0.7453 0.9833 0.6304
F ×1 at 0.3588 0.5905 0.8273
F ×1 at 0.6777 0.9300 0.0223
F ×1 at 0.3356 0.0340 0.1244
F ×1 at 0.4215 0.8321 0.4192
F ×1 at 0.1173 0.1173 0.4186
F ×1 at 0.5476 0.5476 0.3451
F ×1 at 0.2746 0.4977 0.2127
F ×1 at 0.5905 0.3588 0.8273
F ×1 at 0.9425 0.2155 0.7020
F ×1 at 0.7320 0.0889 0.2915
F ×1 at 0.8320 0.4215 0.4192
F ×1 at 0.1874 0.5257 0.5341
F ×1 at 0.6511 0.6511 0.9826
F ×1 at 0.5257 0.1873 0.5341
F ×1 at 0.8555 0.4042 0.9134
F ×1 at 0.4977 0.2746 0.2127
F ×1 at 0.0889 0.7319 0.2915
F ×1 at 0.4042 0.8555 0.9134
F ×1 at 0.9300 0.6777 0.0224
Volume 229.9 Å³ per formula unit, formation energy -5598 kJ/mol

H4OF2
Space group P2_1/c (No. 14), 28 atoms in the conventional cell
Cell: a = 3.375 Å, b = 5.953 Å, c = 11.209 Å, β = 96.44 °
H ×4 at 0.8327 0.9104 0.6975
H ×4 at 0.1052 0.6977 0.6552
H ×4 at 0.7707 0.8165 0.5577
H ×4 at 0.5555 0.6448 0.3862
O ×4 at 0.9658 0.8441 0.6286
F ×4 at 0.6806 0.0005 0.8032
F ×4 at 0.4575 0.7540 0.9462
Volume 55.9 Å³ per formula unit, formation energy -989 kJ/mol

H3OF
Space group Pnma (No. 62), 20 atoms in the conventional cell
Cell: a = 6.074 Å, b = 4.157 Å, c = 6.098 Å
H ×4 at 0.8068 0.7500 0.5527
H ×8 at 0.1041 0.0491 0.2315
O ×4 at 0.5804 0.2500 0.1763
F ×4 at 0.6451 0.7500 0.3815
Volume 38.5 Å³ per formula unit, formation energy -662 kJ/mol